Crystal structure (calculated, from a machine-learned potential, ±3 kJ/mol per atom)

Li2Co3MnO8
Space group R-3m (No. 166), 42 atoms in the conventional cell
Cell: a = 5.640 Å, c = 13.777 Å
Li ×6 at 0.0000 0.0000 0.8749
Mn ×3 at 0.0000 0.0000 0.5000
Co ×9 at 0.1667 0.8333 0.3333
O ×18 at 0.7000 0.8500 0.5875
O ×6 at 0.0000 0.0000 0.2641
Volume 126.5 Å³ per formula unit, formation energy −2254 kJ/mol
Same arrangement of atoms: Li2V3WO8, Li2Cr3SbO8, Mg2AlV3S8, Li2Co3NbO8